# Relaxed crystal structures (computed, from a machine-learned potential, ±0.05 eV per atom)

Tl3H
Space group P1 (No. 1), 8 atoms in the conventional cell
Cell: a = 3.435 Å, b = 7.189 Å, c = 7.672 Å, α = 100.48 °, β = 102.80 °, γ = 90.24 °
Tl ×1 at 0.0151 0.7565 0.5260; neighbours 2 H at 2.35 Å
Tl ×1 at 0.3216 0.3959 0.1435; neighbours 1 H at 2.05 Å
Tl ×1 at 0.3394 0.9140 0.1714; neighbours 1 H at 2.33 Å
Tl ×1 at 0.9871 0.2435 0.4738; neighbours 2 H at 2.32–2.38 Å
Tl ×1 at 0.6799 0.6042 0.8566; neighbours 1 H at 2.05 Å
Tl ×1 at 0.6667 0.0860 0.8284; neighbours 1 H at 2.33 Å
H ×1 at 0.4098 0.6538 0.3160; neighbours 4 Tl at 2.05–2.35 Å
H ×1 at 0.5803 0.3462 0.6843; neighbours 4 Tl at 2.05–2.38 Å
Volume 90.7 Å³ per formula unit, formation energy 1.05 eV per formula unit

---

Y11In6Ge4
Space group I4/mmm (No. 139), 84 atoms in the conventional cell
Cell: a = 11.408 Å, c = 16.159 Å
Y ×16 at 0.2494 0.0000 0.6863; neighbours 3 Ge at 3.04–3.21 Å, 4 In at 3.33–3.40 Å, 10 Y at 3.59–4.54 Å
Y ×16 at 0.3453 0.0000 0.8978; neighbours 3 Ge at 2.97 Å, 4 In at 3.05–3.32 Å, 8 Y at 3.30–4.12 Å
Y ×8 at 0.8306 0.8306 0.5000; neighbours 4 Ge at 2.80–3.35 Å, 3 In at 3.28–3.42 Å, 10 Y at 3.69–4.12 Å
Y ×4 at 0.0000 0.0000 0.8318; neighbours 8 In at 3.32–3.41 Å, 1 Ge at 3.42 Å, 8 Y at 3.69–4.08 Å
In ×16 at 0.2059 0.2059 0.8291; neighbours 2 In at 2.92–3.04 Å, 8 Y at 3.05–3.42 Å
In ×8 at 0.6276 0.6276 0.5000; neighbours 4 In at 2.91–3.04 Å, 7 Y at 3.28–3.41 Å
Ge ×8 at 0.5000 0.1525 0.0000; neighbours 8 Y at 2.80–3.21 Å
Ge ×4 at 0.0000 0.0000 0.6202; neighbours 9 Y at 3.04–3.42 Å
Ge ×4 at 0.5000 0.0000 0.7500; neighbours 8 Y at 2.97–3.04 Å
Volume 525.7 Å³ per formula unit, formation energy -17.21 eV per formula unit

---

Li5FeC4O12
Space group P2_1/c (No. 14), 88 atoms in the conventional cell
Cell: a = 10.799 Å, b = 9.554 Å, c = 8.354 Å, β = 92.12 °
Li ×4 at 0.5555 0.6214 0.0664; neighbours 5 O at 1.96–2.45 Å
Li ×4 at 0.6432 0.1525 0.0289; neighbours 5 O at 1.93–2.29 Å
Li ×4 at 0.6977 0.8989 0.2003; neighbours 6 O at 2.01–2.37 Å
Li ×4 at 0.8153 0.6607 0.0388; neighbours 4 O at 1.87–1.98 Å
Li ×4 at 0.9215 0.0975 0.0821; neighbours 5 O at 1.96–2.46 Å
Fe ×4 at 0.7908 0.3909 0.2104; neighbours 6 O at 1.97–2.10 Å
C ×4 at 0.5276 0.3660 0.2326; neighbours 3 O at 1.26–1.32 Å
C ×4 at 0.7024 0.6279 0.3648; neighbours 3 O at 1.26–1.32 Å
C ×4 at 0.7923 0.1280 0.3706; neighbours 3 O at 1.26–1.30 Å
C ×4 at 0.9881 0.8491 0.2096; neighbours 3 O at 1.24–1.32 Å
O ×4 at 0.4987 0.8048 0.1390; neighbours 1 C at 1.26 Å, 3 Li at 1.96–2.37 Å
O ×4 at 0.5356 0.9670 0.3259; neighbours 1 C at 1.27 Å, 3 Li at 2.01–2.18 Å
O ×4 at 0.6233 0.3228 0.1513; neighbours 1 C at 1.32 Å, 1 Li at 1.94 Å, 1 Fe at 1.97 Å
O ×4 at 0.6988 0.7580 0.3922; neighbours 1 C at 1.26 Å, 3 Li at 1.89–2.45 Å
O ×4 at 0.6895 0.5345 0.4691; neighbours 1 C at 1.26 Å, 2 Li at 1.93–2.03 Å
O ×4 at 0.7208 0.5858 0.2167; neighbours 1 C at 1.32 Å, 2 Li at 1.97–2.17 Å, 1 Fe at 2.01 Å
O ×4 at 0.7810 0.0853 0.2286; neighbours 1 C at 1.26 Å, 3 Li at 1.99–2.29 Å
O ×4 at 0.7842 0.2600 0.4056; neighbours 1 C at 1.30 Å, 2 Li at 2.05–2.46 Å, 1 Fe at 2.06 Å
O ×4 at 0.8134 0.0414 0.4865; neighbours 1 C at 1.29 Å, 1 Li at 1.98 Å, 1 Fe at 2.00 Å
O ×4 at 0.8883 0.8153 0.1425; neighbours 1 C at 1.24 Å, 2 Li at 1.87–2.28 Å
O ×4 at 0.9487 0.4588 0.3389; neighbours 1 C at 1.32 Å, 2 Li at 2.02–2.13 Å, 1 Fe at 2.08 Å
O ×4 at 0.9570 0.2829 0.1737; neighbours 1 C at 1.29 Å, 1 Li at 1.96 Å, 1 Fe at 2.10 Å
Volume 215.3 Å³ per formula unit, formation energy -41.66 eV per formula unit

---

ErPdSn
Space group Pnma (No. 62), 12 atoms in the conventional cell
Cell: a = 7.039 Å, b = 4.560 Å, c = 7.836 Å
Er ×4 at 0.5080 0.2500 0.2920; neighbours 6 Pd at 3.04–3.31 Å, 6 Sn at 3.14–3.25 Å, 6 Er at 3.58–4.56 Å
Sn ×4 at 0.6963 0.2500 0.9128; neighbours 4 Pd at 2.65–2.84 Å, 6 Er at 3.14–3.25 Å
Pd ×4 at 0.7935 0.2500 0.5838; neighbours 4 Sn at 2.65–2.84 Å, 6 Er at 3.04–3.31 Å
Volume 62.9 Å³ per formula unit, formation energy -3.16 eV per formula unit

---

AgIn2Se3Cl
Space group R-3m (No. 166), 42 atoms in the conventional cell
Cell: a = 8.041 Å, c = 19.019 Å
In ×3 at 0.3333 0.6667 0.6667; neighbours 6 Se at 2.71 Å
In ×9 at 0.3333 0.1667 0.1667; neighbours 4 Se at 2.67 Å, 2 Cl at 2.80 Å
Ag ×6 at 0.6667 0.3333 0.7335; neighbours 3 Se at 2.56 Å, 1 Cl at 2.87 Å
Se ×18 at 0.3044 0.1522 0.9110; neighbours 1 Ag at 2.56 Å, 3 In at 2.67–2.71 Å
Cl ×6 at 0.6667 0.3333 0.0840; neighbours 3 In at 2.80 Å, 1 Ag at 2.87 Å
Volume 177.5 Å³ per formula unit, formation energy -4.80 eV per formula unit

---

Na10Sn8Si9S3O48
Space group P1 (No. 1), 234 atoms in the conventional cell
Cell: a = 8.814 Å, b = 15.277 Å, c = 22.210 Å, α = 90.00 °, β = 89.85 °, γ = 89.87 °
Na: neighbours 5 to 9 O at 2.19–3.04 Å
Si: neighbours 4 O at 1.58–1.65 Å
Sn: neighbours 6 O at 1.92–2.33 Å
S: neighbours 4 O at 1.45–1.49 Å
O: neighbours 0 to 1 S at 1.45–1.49 Å, 1 Sn at 1.92–2.33 Å, 0 to 1 Si at 1.58–1.65 Å, 0 to 3 Na at 2.19–3.04 Å
Volume 996.9 Å³ per formula unit, formation energy -183.17 eV per formula unit

---

LaFe6Co6B6
Space group R-3m (No. 166), 57 atoms in the conventional cell
Cell: a = 9.528 Å, c = 7.503 Å
La ×3 at 0.0000 0.0000 0.0000; neighbours 6 B at 3.11 Å, 6 Co at 3.15 Å, 12 Fe at 3.27 Å
Fe ×18 at 0.3678 0.3678 0.5000; neighbours 4 B at 2.06 Å, 4 Co at 2.51–2.53 Å, 5 Fe at 2.52–3.50 Å, 2 La at 3.27 Å
Co ×18 at 0.1819 0.0910 0.6313; neighbours 3 B at 2.10 Å, 5 Co at 2.48–2.60 Å, 4 Fe at 2.51–2.53 Å, 1 La at 3.15 Å
B ×18 at 0.7079 0.8540 0.6206; neighbours 4 Fe at 2.06 Å, 3 Co at 2.10 Å, 1 La at 3.11 Å
Volume 196.6 Å³ per formula unit, formation energy -3.90 eV per formula unit

---

RbMgNbO3
Space group I4mm (No. 107), 12 atoms in the conventional cell
Cell: a = 3.808 Å, c = 16.520 Å
Rb ×2 at 0.5000 0.5000 0.3367; neighbours 4 O at 2.98 Å
Mg ×2 at 0.0000 0.0000 0.5516; neighbours 4 O at 2.07 Å
Nb ×2 at 0.0000 0.0000 0.1510; neighbours 5 O at 1.78–2.07 Å
O ×4 at 0.5000 0.0000 0.1013; neighbours 2 Nb at 2.07 Å, 2 Mg at 2.07 Å
O ×2 at 0.0000 0.0000 0.2589; neighbours 1 Nb at 1.78 Å, 4 Rb at 2.98 Å
Volume 119.7 Å³ per formula unit, formation energy -13.17 eV per formula unit

---

# Relaxed crystal structures (±0.05 eV/atom)

### Mg2Cd
Space group C2/m (No. 12), 12 atoms in the conventional cell
Cell: a = 11.399 Å, b = 3.173 Å, c = 7.394 Å, β = 106.30 °
Mg ×4; neighbours 5 Cd at 3.01–3.14 Å, 7 Mg at 3.14–3.20 Å
Mg ×4; neighbours 4 Cd at 3.05–3.10 Å, 8 Mg at 3.07–3.19 Å
Cd ×4; neighbours 9 Mg at 3.01–3.14 Å, 3 Cd at 3.17–3.26 Å
Volume 64.2 Å³ per formula unit, formation energy -0.055 eV/atom

---

### Ta4Se8SI8
Space group Pna2_1 (No. 33), 84 atoms in the conventional cell
Cell: a = 14.330 Å, b = 14.574 Å, c = 12.960 Å
Ta ×4; neighbours 1 S at 2.44 Å, 4 Se at 2.62–2.65 Å, 2 I at 2.72–2.76 Å
Ta ×4; neighbours 1 S at 2.44 Å, 4 Se at 2.63 Å, 2 I at 2.73–2.74 Å
Ta ×4; neighbours 1 S at 2.43 Å, 4 Se at 2.61–2.63 Å, 2 I at 2.75–2.80 Å
Ta ×4; neighbours 1 S at 2.46 Å, 4 Se at 2.61–2.65 Å, 2 I at 2.72–2.73 Å
Se ×4; neighbours 1 Se at 2.33 Å, 2 Ta at 2.63 Å
Se ×4; neighbours 1 Se at 2.33 Å, 2 Ta at 2.62–2.64 Å
Se ×4; neighbours 1 Se at 2.34 Å, 2 Ta at 2.61–2.64 Å
Se ×4; neighbours 1 Se at 2.36 Å, 2 Ta at 2.61–2.63 Å
Se ×4; neighbours 1 Se at 2.34 Å, 2 Ta at 2.63 Å
Se ×4; neighbours 1 Se at 2.34 Å, 2 Ta at 2.63 Å
Se ×4; neighbours 1 Se at 2.36 Å, 2 Ta at 2.65 Å
Se ×4; neighbours 1 Se at 2.34 Å, 2 Ta at 2.61–2.64 Å
S ×4; neighbours 4 Ta at 2.43–2.46 Å
I ×4; neighbours 1 Ta at 2.76 Å
I ×4; neighbours 1 Ta at 2.75 Å
I ×4; neighbours 1 Ta at 2.72 Å
I ×4; neighbours 1 Ta at 2.74 Å
I ×4; neighbours 1 Ta at 2.73 Å
I ×4; neighbours 1 Ta at 2.72 Å
I ×4; neighbours 1 Ta at 2.80 Å
I ×4; neighbours 1 Ta at 2.73 Å
Volume 676.7 Å³ per formula unit, formation energy -0.620 eV/atom

---

### Sr3Ga10TiO20
Space group C2/m (No. 12), 68 atoms in the conventional cell
Cell: a = 15.442 Å, b = 11.643 Å, c = 5.080 Å, β = 108.56 °
Sr ×4; neighbours 8 O at 2.46–3.35 Å
Sr ×2; neighbours 8 O at 2.47–3.31 Å
Ti ×2; neighbours 6 O at 1.91–1.98 Å
Ga ×8; neighbours 4 O at 1.81–1.85 Å
Ga ×4; neighbours 6 O at 1.92–2.05 Å
Ga ×8; neighbours 4 O at 1.81–1.86 Å
O ×4; neighbours 2 Ga at 1.82 Å, 3 Sr at 2.47–3.35 Å
O ×8; neighbours 2 Ga at 1.84–1.97 Å, 1 Ti at 1.98 Å, 1 Sr at 3.02 Å
O ×8; neighbours 3 Ga at 1.85–1.92 Å
O ×8; neighbours 2 Ga at 1.81 Å, 1 Sr at 2.51 Å
O ×4; neighbours 1 Ti at 1.91 Å, 2 Ga at 2.05 Å, 1 Sr at 2.46 Å
O ×8; neighbours 2 Ga at 1.84 Å, 2 Sr at 2.66–2.72 Å
Volume 432.9 Å³ per formula unit, formation energy -2.578 eV/atom

---

### EuFe2P2
Space group I4/mmm (No. 139), 10 atoms in the conventional cell
Cell: a = 3.808 Å, c = 10.894 Å
Eu ×2; neighbours 8 P at 3.13 Å, 8 Fe at 3.32 Å, 4 Eu at 3.81 Å
Fe ×4; neighbours 4 P at 2.21 Å, 4 Fe at 2.69 Å, 4 Eu at 3.32 Å
P ×4; neighbours 4 Fe at 2.21 Å, 4 Eu at 3.13 Å
Volume 79.0 Å³ per formula unit, formation energy -0.849 eV/atom
Same arrangement of atoms: EuFe2As2